## Crystal structures (computed, ±0.05 eV/atom)

MgSc2In
Space group Fm-3m (No. 225), 16 atoms in the conventional cell
Cell: a = 7.056 Å
Mg ×4 at 0.5000 0.0000 0.0000; neighbours 8 Sc at 3.06 Å, 6 In at 3.53 Å
Sc ×8 at 0.2500 0.2500 0.7500; neighbours 4 In at 3.06 Å, 4 Mg at 3.06 Å, 6 Sc at 3.53 Å
In ×4 at 0.5000 0.5000 0.0000; neighbours 8 Sc at 3.06 Å, 6 Mg at 3.53 Å
Volume 87.8 Å³ per formula unit, formation energy -0.329 eV/atom
Same arrangement of atoms: Tm2IrPt, ZrPt2Zn, Hf2OsNi, LiErAu2

Na2VBPO7
Space group Cm (No. 8), 96 atoms in the conventional cell
Cell: a = 10.548 Å, b = 12.768 Å, c = 10.234 Å, β = 118.79 °
Na ×4 at 0.6525 0.6213 0.7826; neighbours 6 O at 2.17–3.02 Å
Na ×4 at 0.1465 0.6226 0.7775; neighbours 6 O at 2.16–2.94 Å
Na ×4 at 0.1066 0.8730 0.2243; neighbours 6 O at 2.16–2.96 Å
Na ×4 at 0.0974 0.3737 0.2132; neighbours 5 O at 2.17–2.50 Å
V ×4 at 0.8179 0.7506 0.6586; neighbours 6 O at 1.73–2.01 Å
V ×2 at 0.9331 0.0000 0.3354; neighbours 6 O at 1.83–2.05 Å
V ×2 at 0.9367 0.5000 0.3437; neighbours 6 O at 1.75–2.00 Å
B ×4 at 0.9660 0.2470 0.9238; neighbours 3 O at 1.29–1.53 Å
B ×2 at 0.7812 0.5000 0.0783; neighbours 3 O at 1.29–1.52 Å
B ×2 at 0.7731 0.0000 0.0776; neighbours 3 O at 1.29–1.44 Å
P ×2 at 0.7967 0.5000 0.5668; neighbours 4 O at 1.53–1.55 Å
P ×2 at 0.7907 0.0000 0.5607; neighbours 4 O at 1.53 Å
P ×4 at 0.9589 0.2490 0.4369; neighbours 4 O at 1.53–1.54 Å
O ×2 at 0.1830 0.5000 0.9370; neighbours 1 B at 1.29 Å, 2 Na at 2.16 Å
O ×2 at 0.6780 0.5000 0.9427; neighbours 1 B at 1.29 Å, 2 Na at 2.17 Å
O ×4 at 0.0677 0.7534 0.0600; neighbours 1 B at 1.29 Å, 2 Na at 2.16 Å
O ×4 at 0.8184 0.2487 0.8520; neighbours 1 B at 1.36 Å, 1 V at 1.98 Å, 2 Na at 2.26 Å
O ×2 at 0.9288 0.5000 0.1467; neighbours 1 B at 1.37 Å, 1 V at 1.98 Å, 2 Na at 2.25 Å
O ×2 at 0.9277 0.0000 0.1527; neighbours 1 B at 1.43 Å, 1 V at 1.84 Å, 2 Na at 2.32 Å
O ×4 at 0.4985 0.7468 0.7934; neighbours 1 B at 1.53 Å, 1 V at 1.73 Å, 2 Na at 2.32–2.34 Å
O ×2 at 0.7537 0.5000 0.2109; neighbours 1 B at 1.52 Å, 1 V at 1.75 Å, 2 Na at 2.29 Å
O ×2 at 0.2408 0.5000 0.1991; neighbours 1 B at 1.44 Å, 1 V at 1.83 Å, 2 Na at 2.26 Å
O ×4 at 0.6033 0.7468 0.5818; neighbours 1 P at 1.53 Å, 1 V at 2.01 Å, 2 Na at 2.46–2.47 Å
O ×2 at 0.6538 0.5000 0.4214; neighbours 1 P at 1.53 Å, 1 V at 2.05 Å, 2 Na at 2.45 Å
O ×2 at 0.1456 0.5000 0.4145; neighbours 1 P at 1.54 Å, 1 V at 1.96 Å, 2 Na at 2.47 Å
O ×2 at 0.9237 0.5000 0.5305; neighbours 1 P at 1.55 Å, 1 V at 1.98 Å, 2 Na at 2.94 Å
O ×2 at 0.9180 0.0000 0.5274; neighbours 1 P at 1.54 Å, 1 V at 2.05 Å, 2 Na at 3.02 Å
O ×4 at 0.8326 0.2509 0.4726; neighbours 1 P at 1.54 Å, 1 V at 1.98 Å, 1 Na at 2.96 Å
O ×4 at 0.8059 0.5965 0.6597; neighbours 1 P at 1.53 Å, 1 V at 1.97 Å, 1 Na at 2.50 Å
O ×4 at 0.2951 0.5966 0.6515; neighbours 1 P at 1.53 Å, 1 V at 1.96 Å, 1 Na at 2.49 Å
O ×4 at 0.9522 0.3443 0.3437; neighbours 1 P at 1.53 Å, 1 V at 2.00 Å, 1 Na at 2.50 Å
O ×4 at 0.9476 0.8496 0.3454; neighbours 1 P at 1.54 Å, 1 V at 1.93 Å, 1 Na at 2.54 Å
Volume 151.0 Å³ per formula unit, formation energy -2.454 eV/atom

Be4CoGe
Space group F-43m (No. 216), 24 atoms in the conventional cell
Cell: a = 6.025 Å
Be ×16 at 0.8767 0.8767 0.8767; neighbours 6 Be at 2.10–2.16 Å, 3 Co at 2.49 Å, 3 Ge at 2.50 Å
Co ×4 at 0.2500 0.7500 0.7500; neighbours 12 Be at 2.49 Å, 4 Ge at 2.61 Å
Ge ×4 at 0.5000 0.5000 0.5000; neighbours 12 Be at 2.50 Å, 4 Co at 2.61 Å
Volume 54.7 Å³ per formula unit, formation energy -0.079 eV/atom
Same arrangement of atoms: ZrTiCr4, LaYAl4, YbYAl4, HfW4Si

Sr2NbWO6
Space group Fm-3m (No. 225), 40 atoms in the conventional cell
Cell: a = 7.987 Å
Sr ×8 at 0.2500 0.7500 0.7500; neighbours 12 O at 2.82 Å
Nb ×4 at 0.0000 0.0000 0.0000; neighbours 6 O at 2.01 Å
W ×4 at 0.0000 0.5000 0.0000; neighbours 6 O at 1.98 Å
O ×24 at 0.7515 0.5000 0.0000; neighbours 1 W at 1.98 Å, 1 Nb at 2.01 Å, 4 Sr at 2.82 Å
Volume 127.4 Å³ per formula unit, formation energy -2.850 eV/atom
Same arrangement of atoms: K2LiBiBr6, Rb2TlSbBr6, Cs2NaInCl6, Ba2UGeO6

W
Space group Im-3m (No. 229), 2 atoms in the conventional cell
Cell: a = 3.163 Å
W ×2 at 0.0000 0.0000 0.0000; neighbours 14 W at 2.74–3.16 Å
Volume 15.8 Å³ per formula unit, formation energy 0.000 eV/atom
Same arrangement of atoms: Fe, Dy, Hf, Ba

Nd4Au5Zn3
Space group Pm (No. 6), 12 atoms in the conventional cell
Cell: a = 7.036 Å, b = 4.588 Å, c = 7.924 Å, β = 90.30 °
Nd ×1 at 0.5030 0.0000 0.2072; neighbours 7 Au at 3.04–3.28 Å, 5 Zn at 3.15–3.29 Å, 6 Nd at 3.57–4.59 Å
Nd ×1 at 0.0028 0.0000 0.2854; neighbours 7 Au at 3.03–3.37 Å, 5 Zn at 3.13–3.36 Å, 6 Nd at 3.57–4.59 Å
Nd ×1 at 0.4875 0.5000 0.7929; neighbours 8 Au at 3.16–3.44 Å, 4 Zn at 3.16–3.19 Å, 6 Nd at 3.51–4.59 Å
Nd ×1 at 0.9956 0.5000 0.7160; neighbours 8 Au at 3.09–3.45 Å, 4 Zn at 3.19–3.32 Å, 6 Nd at 3.51–4.59 Å
Zn ×1 at 0.6898 0.0000 0.5796; neighbours 4 Au at 2.66–2.83 Å, 6 Nd at 3.19–3.32 Å
Zn ×1 at 0.8055 0.5000 0.0803; neighbours 4 Au at 2.67–2.88 Å, 6 Nd at 3.13–3.29 Å
Zn ×1 at 0.3171 0.5000 0.4233; neighbours 4 Au at 2.59–2.83 Å, 6 Nd at 3.15–3.36 Å
Au ×1 at 0.7749 0.0000 0.9101; neighbours 3 Zn at 2.67 Å, 1 Au at 3.01 Å, 6 Nd at 3.04–3.37 Å
Au ×1 at 0.2880 0.0000 0.5736; neighbours 3 Zn at 2.59–2.83 Å, 1 Au at 2.76 Å, 6 Nd at 3.03–3.28 Å
Au ×1 at 0.2136 0.5000 0.1070; neighbours 2 Zn at 2.61–2.88 Å, 2 Au at 2.76 Å, 6 Nd at 3.08–3.45 Å
Au ×1 at 0.7191 0.5000 0.4111; neighbours 4 Zn at 2.66–2.83 Å, 6 Nd at 3.09–3.44 Å
Au ×1 at 0.2030 0.0000 0.9135; neighbours 4 Au at 2.76–3.01 Å, 6 Nd at 3.13–3.27 Å
Volume 255.8 Å³ per formula unit, formation energy -0.702 eV/atom